# Polymorphs of KNbWO6 (computed, from a machine-learned potential, ±6 kJ/mol)

a) Ima2, 140.6 Å³ per formula unit, relative energy 0.1 kJ/mol; a = 7.283 Å, b = 10.225 Å, c = 7.553 Å
   K: 6 O at 2.71–3.14 Å
   Nb: 6 O at 1.87–2.11 Å
   W: 6 O at 1.76–2.25 Å
   O: 0 to 2 Nb at 1.87–2.11 Å, 0 to 2 K at 2.71–3.14 Å, 0 to 2 W at 1.76–2.25 Å
b) Cc, 140.6 Å³ per formula unit, relative energy 0.0 kJ/mol; a = 10.471 Å, b = 10.196 Å, c = 7.304 Å, β = 133.8 °
   K: 6 O at 2.70–3.18 Å
   Nb: 6 O at 1.87–2.12 Å
   W: 6 O at 1.76–2.25 Å
   O: 0 to 2 Nb at 1.87–2.12 Å, 0 to 2 K at 2.70–3.18 Å, 0 to 2 W at 1.76–2.25 Å

# Polymorphs of KNdO2 (±0.6 kcal/mol)

a) R-3m, 69.1 Å³ per formula unit, relative energy 0.0 kcal/mol
   K: 6 O at 2.82 Å
   Nd: 6 O at 2.39 Å
   O: 3 Nd at 2.39 Å, 3 K at 2.82 Å
b) P6_3/mmc, 69.3 Å³ per formula unit, relative energy 0.7 kcal/mol
   K: 6 O at 2.83 Å
   Nd: 6 O at 2.38 Å
   O: 3 Nd at 2.38 Å, 3 K at 2.83 Å

# Polymorphs of KNdS2O8 (±8 kJ/mol)

A) P2_1/c, 160.0 Å³ per formula unit, energy above the lowest 0.0 kJ/mol; a = 8.464 Å, b = 7.126 Å, c = 10.622 Å, β = 92.4 °
   K: 10 O at 2.71–3.24 Å
   Nd: 9 O at 2.43–2.62 Å
   S: 4 O at 1.44–1.51 Å
   O: 1 S at 1.44–1.51 Å, 0 to 3 K at 2.71–3.24 Å, 0 to 2 Nd at 2.43–2.62 Å

B) P-1, 154.2 Å³ per formula unit, energy above the lowest 5.6 kJ/mol; a = 5.390 Å, b = 6.902 Å, c = 8.311 Å, α = 86.3 °, β = 88.7 °, γ = 88.3 °
   K: 12 O at 2.65–3.46 Å
   Nd: 9 O at 2.40–2.84 Å
   S: 4 O at 1.46–1.49 Å
   O: 1 S at 1.46–1.49 Å, 1 to 2 Nd at 2.40–2.84 Å, 1 to 2 K at 2.65–3.46 Å

# Polymorphs of KNdSnWO6 (±1.5 kcal/mol)

1) R3m, 153.6 Å³ per formula unit, relative energy 0.0 kcal/mol; a = 6.135 Å, c = 14.137 Å
   K: 12 O at 2.84–3.09 Å
   Nd: 6 O at 2.25–2.45 Å
   Sn: 3 O at 2.14 Å
   W: 6 O at 1.81–2.08 Å
   O: 1 W at 1.81–2.08 Å, 0 to 1 Sn at 2.14 Å, 1 Nd at 2.25–2.45 Å, 2 K at 2.84–3.09 Å
2) Ama2, 149.0 Å³ per formula unit, relative energy 2.7 kcal/mol; a = 8.305 Å, b = 8.514 Å, c = 8.429 Å
   K: 12 O at 2.71–3.35 Å
   Nd: 6 O at 2.18–2.52 Å
   Sn: 4 O at 2.20–2.32 Å
   W: 6 O at 1.80–2.14 Å
   O: 1 W at 1.80–2.14 Å, 0 to 2 Sn at 2.20–2.32 Å, 1 Nd at 2.18–2.52 Å, 2 K at 2.71–3.35 Å